Solid-state reactions, energies at 0 K (calculated)

3 RbI + AlCl3 ⟶ 3 RbCl + AlI3   24 ± 1.7 kcal/mol
CaF2 + ZnO ⟶ CaO + ZnF2   42 ± 1.9 kcal/mol
LiI + KF ⟶ LiF + KI   -26 ± 0.7 kcal/mol
ScI3 + LaF3 ⟶ ScF3 + LaI3   -24 ± 1.3 kcal/mol